Tm3Ge polymorphs (computed, from a machine-learned potential, ±7 meV/atom)

A) I4/mmm, 97.0 Å³ per formula unit, relative energy 15 meV/atom
   Tm: 12 Tm at 3.11–4.39 Å, 4 Ge at 3.34 Å
   Tm: 4 Ge at 3.11 Å, 12 Tm at 3.34–4.39 Å
   Ge: 12 Tm at 3.11–3.34 Å

B) P6_3/mmc, 95.1 Å³ per formula unit, relative energy 0 meV/atom
   Tm: 14 Tm at 3.14–4.66 Å, 4 Ge at 3.18–3.24 Å
   Ge: 12 Tm at 3.18–3.24 Å


Tm3In polymorphs

1) P6_3/mmc, 106.5 Å³ per formula unit, energy above the lowest 0 meV/atom; a = 6.722 Å, c = 5.442 Å
   Tm (0.169, 0.339, 0.250): 12 Tm at 3.31–4.71 Å, 4 In at 3.32–3.36 Å
   In (0.333, 0.667, 0.750): 12 Tm at 3.32–3.36 Å
2) Pm-3m, 106.1 Å³ per formula unit, energy above the lowest 0 meV/atom; a = 4.735 Å
   Tm (0.500, 0.000, 0.000): 4 In at 3.35 Å, 14 Tm at 3.35–4.73 Å
   In (0.500, 0.500, 0.500): 12 Tm at 3.35 Å